Crystal structures (computed, machine-learned potential, ±0.07 eV/atom)

K4H5PSe3O16
Space group P-1 (No. 2), 58 atoms in the conventional cell
Cell: a = 7.600 Å, b = 7.718 Å, c = 14.673 Å, α = 87.75 °, β = 86.24 °, γ = 71.75 °
K ×2 at 0.7431 0.2195 0.0180; neighbours 9 O at 2.65–3.54 Å
K ×2 at 0.8033 0.6650 0.1685; neighbours 8 O at 2.71–2.97 Å
K ×2 at 0.1822 0.3371 0.3326; neighbours 8 O at 2.68–3.06 Å
K ×2 at 0.2545 0.7816 0.4890; neighbours 8 O at 2.63–3.34 Å
P ×2 at 0.2778 0.8045 0.2313; neighbours 4 O at 1.49–1.56 Å
H ×2 at 0.4279 0.0304 0.1280; neighbours 1 O at 1.01 Å
H ×2 at 0.9933 0.9115 0.1816; neighbours 1 O at 1.01 Å
H ×2 at 0.4627 0.5284 0.2534; neighbours 1 O at 1.01 Å
H ×2 at 0.0710 0.0270 0.3132; neighbours 1 O at 1.01 Å
H ×2 at 0.5686 0.9663 0.3729; neighbours 1 O at 1.01 Å
Se ×2 at 0.2147 0.2768 0.0655; neighbours 4 O at 1.61–1.72 Å
Se ×2 at 0.7227 0.1964 0.2653; neighbours 4 O at 1.63 Å
Se ×2 at 0.7854 0.7231 0.4347; neighbours 4 O at 1.61–1.72 Å
O ×2 at 0.1323 0.1505 0.0059; neighbours 1 Se at 1.62 Å, 3 K at 2.74–2.97 Å
O ×2 at 0.2610 0.4371 0.0043; neighbours 1 Se at 1.61 Å, 3 K at 2.65–3.54 Å
O ×2 at 0.4323 0.1465 0.0957; neighbours 1 H at 1.01 Å, 1 Se at 1.72 Å, 1 K at 2.76 Å
O ×2 at 0.0916 0.3430 0.1591; neighbours 1 Se at 1.62 Å, 2 K at 2.68–2.75 Å
O ×2 at 0.1140 0.8094 0.1717; neighbours 1 H at 1.01 Å, 1 P at 1.56 Å, 2 K at 2.91 Å
O ×2 at 0.4323 0.8402 0.1745; neighbours 1 P at 1.49 Å, 2 K at 2.72–3.31 Å
O ×2 at 0.7943 0.0382 0.1882; neighbours 1 Se at 1.64 Å, 2 K at 2.80–2.88 Å
O ×2 at 0.6489 0.3949 0.2134; neighbours 1 Se at 1.63 Å, 2 K at 2.74–3.16 Å
O ×2 at 0.3413 0.6130 0.2790; neighbours 1 H at 1.01 Å, 1 P at 1.56 Å, 2 K at 2.82–3.34 Å
O ×2 at 0.2018 0.9386 0.3113; neighbours 1 H at 1.01 Å, 1 P at 1.55 Å, 2 K at 2.83–3.06 Å
O ×2 at 0.5537 0.1651 0.3322; neighbours 1 Se at 1.64 Å, 2 K at 2.72–3.18 Å
O ×2 at 0.8942 0.1865 0.3298; neighbours 1 Se at 1.64 Å, 2 K at 2.78–2.81 Å
O ×2 at 0.9110 0.6624 0.3414; neighbours 1 Se at 1.61 Å, 2 K at 2.71 Å
O ×2 at 0.5663 0.8483 0.4038; neighbours 1 H at 1.01 Å, 1 Se at 1.72 Å, 1 K at 2.79 Å
O ×2 at 0.1384 0.1486 0.5038; neighbours 1 Se at 1.62 Å, 3 K at 2.70–2.91 Å
O ×2 at 0.2559 0.4411 0.5053; neighbours 1 Se at 1.61 Å, 2 K at 2.63–2.83 Å
Volume 407.7 Å³ per formula unit, formation energy -1.507 eV/atom

KTbH4P2O9
Space group P2_1/c (No. 14), 68 atoms in the conventional cell
Cell: a = 7.678 Å, b = 10.483 Å, c = 10.141 Å, β = 93.05 °
K ×4 at 0.2472 0.2843 0.3549; neighbours 10 O at 2.67–3.36 Å
Tb ×4 at 0.7509 0.3786 0.3325; neighbours 7 O at 2.26–2.45 Å
P ×4 at 0.8969 0.1047 0.1668; neighbours 4 O at 1.51–1.62 Å
P ×4 at 0.5332 0.1514 0.1257; neighbours 4 O at 1.51–1.62 Å
H ×4 at 0.0388 0.1903 0.5413; neighbours 1 O at 0.97 Å
H ×4 at 0.0799 0.0754 0.6301; neighbours 1 O at 0.97 Å
H ×4 at 0.7827 0.5025 0.0465; neighbours 1 O at 0.98 Å
H ×4 at 0.6521 0.3864 0.0425; neighbours 1 O at 0.97 Å
O ×4 at 0.9293 0.1456 0.0268; neighbours 1 P at 1.52 Å, 1 Tb at 2.35 Å, 1 K at 3.16 Å
O ×4 at 0.9961 0.9874 0.2136; neighbours 1 P at 1.51 Å, 1 Tb at 2.32 Å, 1 K at 2.89 Å
O ×4 at 0.9174 0.2134 0.2644; neighbours 1 P at 1.51 Å, 1 Tb at 2.28 Å, 1 K at 2.75 Å
O ×4 at 0.6954 0.0573 0.1661; neighbours 2 P at 1.62 Å, 1 K at 2.91 Å
O ×4 at 0.5647 0.1991 0.9879; neighbours 1 P at 1.52 Å, 1 Tb at 2.33 Å, 1 K at 2.73 Å
O ×4 at 0.3716 0.0704 0.1311; neighbours 1 P at 1.51 Å, 1 Tb at 2.26 Å, 2 K at 3.29–3.36 Å
O ×4 at 0.5389 0.2582 0.2254; neighbours 1 P at 1.51 Å, 1 Tb at 2.29 Å, 1 K at 2.67 Å
O ×4 at 0.1248 0.1231 0.5568; neighbours 2 H at 0.97 Å, 2 K at 2.85–3.27 Å
O ×4 at 0.7178 0.4441 0.1005; neighbours 2 H at 0.97 Å, 1 Tb at 2.45 Å
Volume 203.8 Å³ per formula unit, formation energy -2.343 eV/atom

K8H10P8TeO32
Space group P1 (No. 1), 59 atoms in the conventional cell
Cell: a = 7.447 Å, b = 10.537 Å, c = 11.818 Å, α = 112.92 °, β = 93.99 °, γ = 103.83 °
K ×1 at 0.5451 0.7782 0.4008; neighbours 3 H at 2.60–2.90 Å, 8 O at 2.70–3.32 Å
K ×1 at 0.4030 0.1673 0.5594; neighbours 8 O at 2.61–3.38 Å, 2 H at 2.66–2.84 Å
K ×1 at 0.3052 0.3249 0.9949; neighbours 7 O at 2.58–3.37 Å
K ×1 at 0.7044 0.6432 0.9957; neighbours 8 O at 2.58–3.34 Å
K ×1 at 0.7551 0.7289 0.7039; neighbours 8 O at 2.70–3.40 Å
K ×1 at 0.2991 0.3934 0.3209; neighbours 9 O at 2.63–3.35 Å
K ×1 at 0.4920 0.9698 0.0775; neighbours 8 O at 2.71–3.24 Å, 1 H at 2.73 Å
K ×1 at 0.6811 0.0926 0.8515; neighbours 6 O at 2.56–3.47 Å, 2 H at 2.60–2.72 Å
Te ×1 at 0.9976 0.9881 0.0730; neighbours 4 O at 1.82–2.23 Å
P ×1 at 0.9747 0.3135 0.7366; neighbours 4 O at 1.48–1.61 Å
P ×1 at 0.0193 0.6363 0.2397; neighbours 4 O at 1.47–1.66 Å
P ×1 at 0.2013 0.6258 0.8382; neighbours 4 O at 1.46–1.59 Å
P ×1 at 0.7712 0.3442 0.1727; neighbours 4 O at 1.46–1.58 Å
P ×1 at 0.2781 0.7080 0.6320; neighbours 4 O at 1.48–1.64 Å
P ×1 at 0.7234 0.3512 0.4240; neighbours 4 O at 1.46–1.59 Å
P ×1 at 0.0365 0.8069 0.5019; neighbours 4 O at 1.48–1.63 Å
P ×1 at 0.9979 0.2161 0.4706; neighbours 4 O at 1.47–1.64 Å
H ×1 at 0.3081 0.0104 0.7534; neighbours 1 O at 0.98 Å
H ×1 at 0.6766 0.1300 0.3825; neighbours 1 O at 1.04 Å
H ×1 at 0.3889 0.9321 0.2820; neighbours 2 K at 2.73–2.90 Å
H ×1 at 0.5644 0.9930 0.6121; neighbours 3 K at 2.60–2.66 Å
H ×1 at 0.6604 0.0249 0.6035; neighbours 3 K at 2.65–2.84 Å
H ×1 at 0.2893 0.9320 0.2848
H ×1 at 0.6132 0.3673 0.7756; neighbours 1 O at 1.00 Å
H ×1 at 0.4057 0.6205 0.1668; neighbours 1 O at 0.97 Å
H ×1 at 0.7544 0.8276 0.2327; neighbours 1 O at 0.97 Å
H ×1 at 0.1928 0.1171 0.7604; neighbours 1 O at 0.97 Å
O ×1 at 0.8743 0.1544 0.1940; neighbours 1 O at 1.48 Å, 1 Te at 2.23 Å, 2 K at 2.92–3.35 Å
O ×1 at 0.1356 0.8569 0.9353; neighbours 1 O at 1.49 Å, 1 Te at 2.19 Å, 2 K at 2.76–3.40 Å
O ×1 at 0.3202 0.1112 0.7728; neighbours 2 H at 0.97 Å, 3 K at 2.74–2.88 Å
O ×1 at 0.6309 0.8251 0.1985; neighbours 1 H at 0.97 Å, 3 K at 2.61–2.77 Å
O ×1 at 0.1953 0.1308 0.0769; neighbours 1 Te at 1.82 Å, 3 K at 2.58–3.09 Å
O ×1 at 0.8054 0.9400 0.9438; neighbours 1 Te at 1.84 Å, 4 K at 2.56–3.34 Å
O ×1 at 0.7830 0.3214 0.7036; neighbours 1 P at 1.48 Å, 2 K at 2.92–3.47 Å
O ×1 at 0.1908 0.5956 0.2620; neighbours 1 P at 1.48 Å, 2 K at 2.75–2.80 Å
O ×1 at 0.0066 0.7266 0.1729; neighbours 1 P at 1.47 Å, 1 K at 2.68 Å
O ×1 at 0.0022 0.2202 0.7986; neighbours 1 P at 1.48 Å, 2 K at 2.69–2.79 Å
O ×1 at 0.8508 0.4844 0.1570; neighbours 2 P at 1.54–1.66 Å, 1 K at 3.27 Å
O ×1 at 0.1093 0.4715 0.8294; neighbours 2 P at 1.57–1.61 Å, 1 K at 3.37 Å
O ×1 at 0.0764 0.2817 0.6183; neighbours 2 P at 1.60 Å, 1 K at 2.97 Å
O ×1 at 0.9316 0.6869 0.3645; neighbours 2 P at 1.60 Å, 1 K at 3.25 Å
O ×1 at 0.3917 0.6896 0.9108; neighbours 1 P at 1.46 Å, 2 K at 2.70–2.71 Å
O ×1 at 0.6067 0.2470 0.0768; neighbours 1 P at 1.46 Å, 3 K at 2.70–2.84 Å
O ×1 at 0.0455 0.6996 0.8942; neighbours 1 O at 1.49 Å, 1 P at 1.59 Å, 2 K at 2.92–3.16 Å
O ×1 at 0.9474 0.2867 0.1744; neighbours 1 O at 1.48 Å, 1 P at 1.57 Å, 1 K at 2.75 Å
O ×1 at 0.7262 0.3954 0.3096; neighbours 2 P at 1.58 Å, 1 K at 3.19 Å
O ×1 at 0.1861 0.6040 0.6990; neighbours 2 P at 1.56–1.64 Å
O ×1 at 0.3828 0.8529 0.7295; neighbours 1 P at 1.48 Å, 2 K at 2.73–3.32 Å
O ×1 at 0.5969 0.1937 0.3695; neighbours 1 H at 1.04 Å, 1 P at 1.55 Å, 2 K at 2.82–3.24 Å
O ×1 at 0.6576 0.4552 0.5217; neighbours 1 P at 1.46 Å, 3 K at 2.73–3.38 Å
O ×1 at 0.3800 0.6299 0.5385; neighbours 1 P at 1.48 Å, 3 K at 2.70–3.00 Å
O ×1 at 0.9294 0.3481 0.4591; neighbours 2 P at 1.57–1.64 Å, 1 K at 3.33 Å
O ×1 at 0.0802 0.7053 0.5683; neighbours 2 P at 1.60–1.63 Å, 1 K at 3.00 Å
O ×1 at 0.2169 0.8966 0.4942; neighbours 1 P at 1.48 Å, 2 K at 2.63–3.08 Å
O ×1 at 0.8267 0.0921 0.4353; neighbours 1 P at 1.49 Å, 1 K at 3.32 Å
O ×1 at 0.1644 0.2060 0.4122; neighbours 1 P at 1.47 Å, 2 K at 2.61–2.63 Å
O ×1 at 0.8893 0.8655 0.5627; neighbours 1 P at 1.48 Å, 2 K at 2.70–2.81 Å
O ×1 at 0.5233 0.5965 0.1610; neighbours 1 H at 0.97 Å, 3 K at 2.58–2.76 Å
O ×1 at 0.4980 0.3860 0.8085; neighbours 1 H at 1.00 Å, 3 K at 2.73–2.90 Å
Volume 815.6 Å³ per formula unit, formation energy -1.786 eV/atom

K6H12P6Te2O33
Space group Cc (No. 9), 236 atoms in the conventional cell
Cell: a = 22.521 Å, b = 13.003 Å, c = 13.489 Å, β = 123.82 °
K ×4 at 0.2817 0.5316 0.7500; neighbours 9 O at 2.59–3.23 Å
K ×4 at 0.2183 0.0316 0.7500; neighbours 9 O at 2.59–3.23 Å
K ×4 at 1.0000 0.6867 0.7500; neighbours 9 O at 2.59–3.23 Å
K ×4 at 1.0000 0.5000 0.9998; neighbours 8 O at 2.71–3.44 Å
K ×4 at 0.4999 0.5001 0.9999; neighbours 8 O at 2.71–3.45 Å
K ×4 at 0.2499 0.2500 0.9999; neighbours 8 O at 2.71–3.44 Å
Te ×4 at 0.6072 0.7500 0.0715; neighbours 6 O at 1.90–1.92 Å
Te ×4 at 0.3928 0.2500 0.9285; neighbours 6 O at 1.90–1.92 Å
P ×4 at 0.8469 0.3256 0.9507; neighbours 4 O at 1.48–1.60 Å
P ×4 at 0.1391 0.8822 0.9507; neighbours 4 O at 1.47–1.60 Å
P ×4 at 0.2147 0.5422 0.9507; neighbours 4 O at 1.47–1.60 Å
P ×4 at 0.1531 0.6744 0.0493; neighbours 4 O at 1.47–1.60 Å
P ×4 at 0.8609 0.1178 0.0493; neighbours 4 O at 1.47–1.60 Å
P ×4 at 0.7853 0.4578 0.0493; neighbours 4 O at 1.47–1.60 Å
H ×4 at 0.1218 0.0921 0.9858; neighbours 1 O at 0.99 Å
H ×4 at 0.1360 0.3937 0.9858; neighbours 1 O at 0.99 Å
H ×4 at 0.9781 0.2642 0.9859; neighbours 1 O at 0.99 Å
H ×4 at 0.8782 0.9079 0.0142; neighbours 1 O at 0.99 Å
H ×4 at 0.8640 0.6062 0.0142; neighbours 1 O at 0.99 Å
H ×4 at 0.0219 0.7358 0.0142; neighbours 1 O at 0.99 Å
H ×4 at 0.3671 0.1259 0.7730; neighbours 1 O at 0.99 Å
H ×4 at 0.3900 0.3512 0.7730; neighbours 1 O at 0.99 Å
H ×4 at 0.2659 0.2728 0.7730; neighbours 1 O at 0.99 Å
H ×4 at 0.6328 0.8741 0.2270; neighbours 1 O at 0.99 Å
H ×4 at 0.6100 0.6487 0.2270; neighbours 1 O at 0.99 Å
H ×4 at 0.7341 0.7272 0.2270; neighbours 1 O at 0.99 Å
O ×4 at 0.8759 0.1666 0.5264; neighbours 1 H at 0.99 Å, 1 Te at 1.90 Å, 1 K at 2.87 Å
O ×4 at 0.9919 0.2174 0.5264; neighbours 1 H at 0.99 Å, 1 Te at 1.90 Å, 1 K at 2.87 Å
O ×4 at 0.9085 0.3660 0.5263; neighbours 1 H at 0.99 Å, 1 Te at 1.90 Å, 1 K at 2.87 Å
O ×4 at 0.1240 0.8335 0.4737; neighbours 1 H at 0.99 Å, 1 Te at 1.90 Å, 1 K at 2.87 Å
O ×4 at 0.0081 0.7825 0.4737; neighbours 1 H at 0.99 Å, 1 Te at 1.90 Å, 1 K at 2.87 Å
O ×4 at 0.0916 0.6341 0.4737; neighbours 1 H at 0.99 Å, 1 Te at 1.90 Å, 1 K at 2.87 Å
O ×4 at 0.6215 0.6316 0.1681; neighbours 1 H at 0.99 Å, 1 Te at 1.92 Å, 2 K at 2.79–2.94 Å
O ×4 at 0.7075 0.7825 0.1680; neighbours 1 H at 0.99 Å, 1 Te at 1.92 Å, 2 K at 2.79–2.94 Å
O ×4 at 0.5891 0.8360 0.1680; neighbours 1 H at 0.99 Å, 1 Te at 1.92 Å, 2 K at 2.79–2.94 Å
O ×4 at 0.3785 0.3684 0.8319; neighbours 1 H at 0.99 Å, 1 Te at 1.92 Å, 2 K at 2.79–2.94 Å
O ×4 at 0.2925 0.2175 0.8319; neighbours 1 H at 0.99 Å, 1 Te at 1.92 Å, 2 K at 2.79–2.94 Å
O ×4 at 0.4109 0.1641 0.8319; neighbours 1 H at 0.99 Å, 1 Te at 1.92 Å, 2 K at 2.79–2.94 Å
O ×4 at 0.6193 0.4663 0.0020; neighbours 1 P at 1.49 Å, 2 K at 2.71–2.80 Å
O ×4 at 0.7082 0.9448 0.0020; neighbours 1 P at 1.49 Å, 2 K at 2.71–2.80 Å
O ×4 at 0.4245 0.8390 0.0020; neighbours 1 P at 1.49 Å, 2 K at 2.71–2.80 Å
O ×4 at 0.3807 0.5337 0.9980; neighbours 1 P at 1.49 Å, 2 K at 2.71–2.80 Å
O ×4 at 0.2918 0.0552 0.9980; neighbours 1 P at 1.49 Å, 2 K at 2.71–2.80 Å
O ×4 at 0.5755 0.1611 0.9980; neighbours 1 P at 1.49 Å, 2 K at 2.71–2.80 Å
O ×4 at 0.4129 0.3417 0.6698; neighbours 1 P at 1.47 Å, 1 K at 2.59 Å
O ×4 at 0.2076 0.3637 0.6698; neighbours 1 P at 1.47 Å, 1 K at 2.59 Å
O ×4 at 0.7993 0.5446 0.6698; neighbours 1 P at 1.47 Å, 1 K at 2.59 Å
O ×4 at 0.5870 0.6583 0.3301; neighbours 1 P at 1.47 Å, 1 K at 2.59 Å
O ×4 at 0.7924 0.6364 0.3301; neighbours 1 P at 1.48 Å, 1 K at 2.59 Å
O ×4 at 0.2007 0.4554 0.3301; neighbours 1 P at 1.47 Å, 1 K at 2.59 Å
O ×4 at 0.2925 0.4144 0.5497; neighbours 2 P at 1.60 Å, 1 K at 3.23 Å
O ×4 at 0.1713 0.2067 0.5497; neighbours 2 P at 1.60 Å, 1 K at 3.23 Å
O ×4 at 0.8358 0.6288 0.5497; neighbours 2 P at 1.60 Å, 1 K at 3.23 Å
O ×4 at 0.7073 0.5852 0.4501; neighbours 2 P at 1.60 Å, 1 K at 3.23 Å
O ×4 at 0.8288 0.7934 0.4501; neighbours 2 P at 1.60 Å, 1 K at 3.23 Å
O ×4 at 0.1639 0.3715 0.4501; neighbours 2 P at 1.60 Å, 1 K at 3.22 Å
O ×4 at 0.9013 0.1529 0.7499; neighbours 3 K at 3.12–3.45 Å
O ×4 at 0.0984 0.1521 0.7502; neighbours 3 K at 3.12–3.45 Å
O ×4 at 0.0002 0.4465 0.7501; neighbours 3 K at 3.12–3.44 Å
Volume 820.5 Å³ per formula unit, formation energy -1.645 eV/atom

K8H10P8TeO32
Space group P-1 (No. 2), 59 atoms in the conventional cell
Cell: a = 7.491 Å, b = 10.569 Å, c = 11.157 Å, α = 67.04 °, β = 80.18 °, γ = 71.71 °
K ×2 at 0.2608 0.1094 0.5600; neighbours 7 O at 2.56–3.18 Å
K ×2 at 0.0762 0.6197 0.0195; neighbours 8 O at 2.73–2.91 Å
K ×2 at 0.8437 0.4137 0.6469; neighbours 9 O at 2.66–3.53 Å
K ×2 at 0.3705 0.0833 0.1495; neighbours 8 O at 2.68–3.54 Å
Te ×1 at 0.0000 0.0000 0.0000; neighbours 6 O at 1.91–1.92 Å
P ×2 at 0.4342 0.7201 0.7207; neighbours 4 O at 1.48–1.61 Å
P ×2 at 0.4316 0.4217 0.8664; neighbours 4 O at 1.48–1.61 Å
P ×2 at 0.3735 0.3208 0.6713; neighbours 4 O at 1.48–1.61 Å
P ×2 at 0.7132 0.1958 0.5344; neighbours 4 O at 1.47–1.62 Å
H ×2 at 0.1776 0.1594 0.8404; neighbours 1 O at 0.99 Å
H ×2 at 0.3004 0.8255 0.0636; neighbours 1 O at 0.99 Å
H ×2 at 0.1464 0.8927 0.8345; neighbours 1 O at 0.99 Å
H ×2 at 0.8428 0.6586 0.7391; neighbours 1 O at 0.98 Å
H ×2 at 0.9464 0.3445 0.2907; neighbours 1 O at 0.96 Å
O ×2 at 0.9586 0.8314 0.1367; neighbours 1 H at 0.99 Å, 1 Te at 1.91 Å, 2 K at 2.85–2.94 Å
O ×2 at 0.2637 0.9312 0.0240; neighbours 1 H at 0.99 Å, 1 Te at 1.91 Å, 2 K at 2.85–3.07 Å
O ×2 at 0.0206 0.9057 0.8798; neighbours 1 H at 0.99 Å, 1 Te at 1.92 Å, 2 K at 2.74–2.96 Å
O ×2 at 0.6325 0.6821 0.6703; neighbours 1 P at 1.48 Å, 2 K at 2.84–2.87 Å
O ×2 at 0.6357 0.1524 0.2408; neighbours 1 P at 1.49 Å, 2 K at 2.76 Å
O ×2 at 0.6121 0.4115 0.1568; neighbours 2 P at 1.61 Å, 1 K at 2.81 Å
O ×2 at 0.2937 0.7305 0.6218; neighbours 2 P at 1.60 Å
O ×2 at 0.2969 0.3656 0.9720; neighbours 1 P at 1.48 Å, 3 K at 2.74–2.87 Å
O ×2 at 0.6376 0.3531 0.8783; neighbours 1 P at 1.49 Å, 2 K at 2.73 Å
O ×2 at 0.6228 0.5621 0.2727; neighbours 2 P at 1.60 Å, 1 K at 3.41 Å
O ×2 at 0.3905 0.1798 0.7789; neighbours 1 P at 1.49 Å, 2 K at 2.68–3.18 Å
O ×2 at 0.7897 0.6193 0.4113; neighbours 1 P at 1.48 Å, 3 K at 2.66–2.91 Å
O ×2 at 0.4353 0.6810 0.4193; neighbours 2 P at 1.61 Å, 1 K at 2.89 Å
O ×2 at 0.6430 0.0674 0.5789; neighbours 1 P at 1.48 Å, 3 K at 2.73–2.82 Å
O ×2 at 0.0997 0.8093 0.4363; neighbours 1 P at 1.47 Å, 2 K at 2.56–2.75 Å
O ×2 at 0.0379 0.3715 0.2204; neighbours 2 H at 0.96 Å, 4 K at 2.77–3.54 Å
Volume 771.1 Å³ per formula unit, formation energy -2.093 eV/atom

KUH6PO9
Space group Pna2_1 (No. 33), 72 atoms in the conventional cell
Cell: a = 16.823 Å, b = 7.020 Å, c = 7.023 Å
K ×4 at 0.6905 0.4851 0.6115; neighbours 10 O at 2.72–3.40 Å
U ×4 at 0.9498 0.2406 0.7413; neighbours 6 O at 1.79–2.28 Å
P ×4 at 0.0012 0.2500 0.2454; neighbours 4 O at 1.53 Å
H ×4 at 0.6824 0.0297 0.7260; neighbours 1 O at 0.97 Å
H ×4 at 0.6831 0.2158 0.9552; neighbours 1 O at 0.98 Å
H ×4 at 0.6426 0.9035 0.8786; neighbours 1 O at 0.97 Å
H ×4 at 0.6471 0.0900 0.4054; neighbours 1 O at 0.97 Å
H ×4 at 0.6544 0.3720 0.0949; neighbours 1 O at 0.97 Å
H ×4 at 0.7290 0.0099 0.4733; neighbours 1 O at 0.98 Å
O ×4 at 0.8434 0.2498 0.7510; neighbours 1 U at 1.79 Å, 2 K at 3.19–3.21 Å
O ×4 at 0.0557 0.2238 0.7284; neighbours 1 U at 1.79 Å, 1 K at 2.82 Å
O ×4 at 0.9441 0.2430 0.4166; neighbours 1 P at 1.54 Å, 1 U at 2.28 Å
O ×4 at 0.9394 0.9164 0.7547; neighbours 1 P at 1.54 Å, 1 U at 2.28 Å, 1 K at 3.36 Å
O ×4 at 0.9505 0.5649 0.7490; neighbours 1 P at 1.53 Å, 1 U at 2.28 Å
O ×4 at 0.9502 0.2366 0.0653; neighbours 1 P at 1.53 Å, 1 U at 2.28 Å, 1 K at 2.97 Å
O ×4 at 0.6868 0.9897 0.8584; neighbours 2 H at 0.97 Å, 1 K at 2.72 Å
O ×4 at 0.6927 0.1177 0.4845; neighbours 2 H at 0.97 Å, 2 K at 2.73–3.40 Å
O ×4 at 0.6957 0.3429 0.0036; neighbours 2 H at 0.97 Å, 2 K at 2.93–3.25 Å
Volume 207.3 Å³ per formula unit, formation energy -2.035 eV/atom